Crystal structures of PdF3 (calculated, machine-learned potential, ±7 meV/atom)

a) P-1, 68.2 Å³ per formula unit, energy above the lowest 1026 meV/atom; a = 3.182 Å, b = 6.377 Å, c = 7.574 Å, α = 65.7 °, β = 78.1 °, γ = 90.0 °
   Pd: 4 F at 2.25 Å
   F: 0 to 4 Pd at 2.25 Å

b) R-3, 49.9 Å³ per formula unit, energy above the lowest 0 meV/atom; a = 4.967 Å, c = 14.007 Å
   Pd: 6 F at 1.90–2.14 Å
   F: 2 Pd at 1.90–2.14 Å

c) P1, 53.2 Å³ per formula unit, energy above the lowest 90 meV/atom; a = 4.962 Å, b = 5.011 Å, c = 7.303 Å, α = 91.1 °, β = 91.1 °, γ = 118.4 °
   Pd: 6 F at 1.88–2.21 Å
   F: 2 Pd at 1.88–2.21 Å

---

LPdF4 in I4/mcm (No. 140): L = Ca, Sr and Ba (±0.03 eV/atom)

compound  a (Å)  c (Å)   volume per formula unit (Å³)  energy of formation (eV/atom)
CaPdF4    5.494  10.515  79.3                          -2.793
SrPdF4    5.768  10.685  88.9                          -2.808
BaPdF4    6.106  10.923  101.8                         -2.785

---

Mixtures of solids and their lowest-energy products at 0 K

PdF4 + SnF4: no products of lower energy found
2 PbSe2 + SnSe -> Se + 2 PbSe + SnSe2   -0.40 ± 0.3 eV